Crystal structures (calculated, ±0.7 kcal/mol per atom)

### CSbN9Cl6
Space group P2_1/c (No. 14), 68 atoms in the conventional cell
Cell: a = 8.992 Å, b = 10.813 Å, c = 15.010 Å, β = 113.00 °
Sb ×4 at 0.2839 0.7215 0.3748; neighbours 6 Cl at 2.36–2.38 Å
C ×4 at 0.8087 0.7515 0.4031; neighbours 3 N at 1.35 Å
N ×4 at 0.9582 0.8853 0.1114; neighbours 1 N at 1.11 Å
N ×4 at 0.0775 0.1857 0.9469; neighbours 2 N at 1.11–1.27 Å
N ×4 at 0.2264 0.3670 0.6247; neighbours 1 N at 1.27 Å, 1 C at 1.35 Å
N ×4 at 0.1078 0.2790 0.0030; neighbours 1 N at 1.27 Å, 1 C at 1.35 Å
N ×4 at 0.8069 0.0510 0.3897; neighbours 1 N at 1.11 Å
N ×4 at 0.7608 0.6580 0.8364; neighbours 1 N at 1.27 Å, 1 C at 1.35 Å
N ×4 at 0.6131 0.5928 0.2095; neighbours 1 N at 1.11 Å
N ×4 at 0.2092 0.0493 0.6288; neighbours 2 N at 1.11–1.27 Å
N ×4 at 0.3120 0.1199 0.2145; neighbours 2 N at 1.11–1.27 Å
Cl ×4 at 0.1650 0.9130 0.3872; neighbours 1 Sb at 2.37 Å
Cl ×4 at 0.0291 0.8456 0.7594; neighbours 1 Sb at 2.38 Å
Cl ×4 at 0.3474 0.8019 0.2466; neighbours 1 Sb at 2.38 Å
Cl ×4 at 0.6012 0.4699 0.6408; neighbours 1 Sb at 2.37 Å
Cl ×4 at 0.7781 0.3625 0.4988; neighbours 1 Sb at 2.36 Å
Cl ×4 at 0.5348 0.7927 0.4885; neighbours 1 Sb at 2.36 Å
Volume 335.8 Å³ per formula unit, formation energy 67 kcal/mol

### CSbNCl6
Space group Pnma (No. 62), 36 atoms in the conventional cell
Cell: a = 12.605 Å, b = 9.241 Å, c = 7.785 Å
Sb ×4 at 0.9187 0.2500 0.2872; neighbours 1 N at 2.26 Å, 5 Cl at 2.33 Å
C ×4 at 0.4399 0.7500 0.1600; neighbours 1 N at 1.15 Å, 1 Cl at 1.60 Å
N ×4 at 0.5076 0.2500 0.9612; neighbours 1 C at 1.15 Å, 1 Sb at 2.26 Å
Cl ×8 at 0.0406 0.4281 0.2094; neighbours 1 Sb at 2.33 Å
Cl ×4 at 0.1697 0.7500 0.9756; neighbours 1 Sb at 2.33 Å
Cl ×8 at 0.1875 0.5728 0.5843; neighbours 1 Sb at 2.34 Å
Cl ×4 at 0.1332 0.2500 0.8282; neighbours 1 C at 1.60 Å
Volume 226.7 Å³ per formula unit, formation energy -97 kcal/mol


Crystal structures (±0.03 eV/atom)

### C4TeN8Se4Cl2
Space group P-1 (No. 2), 19 atoms in the conventional cell
Cell: a = 5.645 Å, b = 6.940 Å, c = 8.986 Å, α = 76.06 °, β = 82.46 °, γ = 80.35 °
Te ×1; neighbours 4 Se at 2.82 Å
C ×2; neighbours 2 N at 1.31–1.36 Å, 1 Cl at 1.69 Å, 1 Se at 2.31 Å
C ×2; neighbours 2 N at 1.17–1.32 Å
Se ×2; neighbours 2 N at 1.87–1.98 Å, 1 C at 2.31 Å, 1 Te at 2.82 Å
Se ×2; neighbours 2 N at 1.78–1.98 Å, 1 Te at 2.82 Å
N ×2; neighbours 1 C at 1.31 Å, 1 Se at 1.87 Å
N ×2; neighbours 1 C at 1.36 Å, 2 Se at 1.98 Å
N ×2; neighbours 1 C at 1.32 Å, 1 Se at 1.78 Å
N ×2; neighbours 1 C at 1.17 Å
Cl ×2; neighbours 1 C at 1.69 Å
Volume 335.3 Å³ per formula unit, formation energy 0.696 eV/atom

---

### C4TeN8Se4Cl2
Space group P-1 (No. 2), 19 atoms in the conventional cell
Cell: a = 5.708 Å, b = 7.855 Å, c = 8.644 Å, α = 98.83 °, β = 100.42 °, γ = 106.29 °
Te ×1; neighbours 2 N at 2.03 Å, 4 Se at 2.69–3.07 Å
C ×2; neighbours 2 N at 1.29–1.40 Å, 1 Cl at 1.69 Å, 1 Se at 2.27 Å
C ×2; neighbours 2 N at 1.18–1.31 Å
Se ×2; neighbours 2 N at 1.88–1.93 Å, 1 C at 2.27 Å, 1 Te at 3.07 Å
Se ×2; neighbours 1 N at 1.89 Å, 1 Te at 2.69 Å
N ×2; neighbours 1 C at 1.40 Å, 2 Se at 1.89–1.93 Å
N ×2; neighbours 1 C at 1.29 Å, 1 Se at 1.88 Å
N ×2; neighbours 1 C at 1.31 Å, 1 Te at 2.03 Å
N ×2; neighbours 1 C at 1.18 Å
Cl ×2; neighbours 1 C at 1.69 Å
Volume 357.2 Å³ per formula unit, formation energy 0.795 eV/atom

---

### TiSi2C4N2Cl4
Space group P2_1/c (No. 14), 52 atoms in the conventional cell
Cell: a = 6.172 Å, b = 10.268 Å, c = 16.895 Å, β = 107.10 °
Ti ×4; neighbours 2 N at 1.84–1.99 Å, 4 Cl at 2.23–2.83 Å, 1 Ti at 2.85 Å
Si ×4; neighbours 2 N at 1.73 Å, 1 C at 1.79 Å, 1 Cl at 2.01 Å, 1 Si at 2.47 Å
Si ×4; neighbours 2 N at 1.69–1.71 Å, 1 C at 1.80 Å, 1 Cl at 2.07 Å
C ×4; neighbours 2 C at 1.22–1.36 Å
C ×4; neighbours 1 C at 1.22 Å, 1 Si at 1.80 Å
C ×4; neighbours 1 C at 1.22 Å, 1 Si at 1.79 Å
C ×4; neighbours 2 C at 1.22–1.36 Å
N ×4; neighbours 3 Si at 1.69–1.74 Å
N ×4; neighbours 1 Si at 1.71 Å, 2 Ti at 1.84–1.99 Å
Cl ×4; neighbours 1 Si at 2.07 Å, 1 Ti at 2.83 Å
Cl ×4; neighbours 2 Ti at 2.45–2.48 Å
Cl ×4; neighbours 1 Ti at 2.23 Å
Cl ×4; neighbours 1 Si at 2.01 Å
Volume 255.8 Å³ per formula unit, formation energy -0.606 eV/atom

---

### TiSiC7NCl3
Space group P2_1/c (No. 14), 52 atoms in the conventional cell
Cell: a = 8.079 Å, b = 12.132 Å, c = 10.322 Å, β = 113.52 °
Ti ×4; neighbours 1 N at 1.81 Å, 1 C at 2.12 Å, 4 Cl at 2.22–2.84 Å
Si ×4; neighbours 4 C at 1.92–2.09 Å
C ×4; neighbours 1 C at 1.28 Å, 1 Si at 2.07 Å, 1 Ti at 2.12 Å
C ×4; neighbours 2 C at 1.28–1.40 Å, 1 Si at 2.09 Å
C ×4; neighbours 2 C at 1.33–1.40 Å, 1 Si at 1.94 Å
C ×4; neighbours 1 N at 1.27 Å, 2 C at 1.45–1.49 Å
C ×4; neighbours 2 C at 1.38–1.45 Å, 1 Cl at 1.70 Å
C ×4; neighbours 3 C at 1.33–1.51 Å
C ×4; neighbours 2 C at 1.38–1.51 Å, 1 Si at 1.92 Å
N ×4; neighbours 1 C at 1.27 Å, 1 Ti at 1.81 Å
Cl ×4; neighbours 1 C at 1.70 Å, 1 Ti at 2.84 Å
Cl ×4; neighbours 1 Ti at 2.22 Å
Cl ×4; neighbours 2 Ti at 2.45–2.49 Å
Volume 231.9 Å³ per formula unit, formation energy 0.229 eV/atom